## Relaxed crystal structure (calculated, machine-learned potential, ±1.2 kcal/mol per atom)

SnP
Space group Fm-3m (No. 225), 8 atoms in the conventional cell
Cell: a = 5.505 Å
Sn ×4; neighbours 6 P at 2.75 Å
P ×4; neighbours 6 Sn at 2.75 Å
Volume 41.7 Å³ per formula unit, formation energy −1 kcal/mol
Same arrangement of atoms: PmSe, KF, BaSe, SmN